Relaxed crystal structures (calculated, ±5 kJ/mol per atom)

FeNiSb4
Space group P2/m (No. 10), 6 atoms in the conventional cell
Cell: a = 5.608 Å, b = 3.363 Å, c = 6.410 Å, β = 90.13 °
Fe ×1 at 0.0000 0.5000 0.5000; neighbours 6 Sb at 2.53–2.56 Å, 2 Fe at 3.36 Å
Ni ×1 at 0.5000 0.0000 0.0000; neighbours 6 Sb at 2.56 Å
Sb ×2 at 0.8053 0.5000 0.1440; neighbours 1 Fe at 2.53 Å, 2 Ni at 2.57 Å, 1 Sb at 2.86 Å
Sb ×2 at 0.3034 0.0000 0.3596; neighbours 2 Fe at 2.56 Å, 1 Ni at 2.56 Å, 1 Sb at 2.84 Å
Volume 120.9 Å³ per formula unit, formation energy -101 kJ/mol

CsTlCl3
Space group Fm-3m (No. 225), 40 atoms in the conventional cell
Cell: a = 11.001 Å
Cs ×8 at 0.2500 0.2500 0.7500; neighbours 12 Cl at 3.89 Å
Tl ×4 at 0.0000 0.5000 0.0000; neighbours 6 Cl at 2.95 Å
Tl ×4 at 0.0000 0.0000 0.0000; neighbours 6 Cl at 2.56 Å
Cl ×24 at 0.7323 0.5000 0.0000; neighbours 2 Tl at 2.56–2.95 Å, 4 Cs at 3.89 Å
Volume 166.4 Å³ per formula unit, formation energy -732 kJ/mol
Same arrangement of atoms: CsInBr3, RbInCl3, RbTlF3, KTlF3

HgLa2O4
Space group C2/m (No. 12), 28 atoms in the conventional cell
Cell: a = 14.035 Å, b = 3.895 Å, c = 10.351 Å, β = 120.47 °
La ×4 at 0.8804 0.5000 0.5434; neighbours 7 O at 2.38–2.56 Å
La ×4 at 0.8402 0.0000 0.2009; neighbours 7 O at 2.36–2.60 Å
Hg ×4 at 0.6166 0.5000 0.1630; neighbours 2 O at 1.97 Å
O ×4 at 0.7718 0.0000 0.3888; neighbours 4 La at 2.49–2.57 Å
O ×4 at 0.7029 0.5000 0.0606; neighbours 1 Hg at 1.97 Å, 3 La at 2.46–2.60 Å
O ×4 at 0.9621 0.0000 0.7243; neighbours 1 Hg at 1.97 Å, 3 La at 2.47–2.54 Å
O ×4 at 0.9195 0.5000 0.3453; neighbours 4 La at 2.36–2.44 Å
Volume 121.9 Å³ per formula unit, formation energy -1933 kJ/mol